Crystal structures (computed, from a machine-learned potential, ±1.2 kcal/mol per atom)

Mg14YBO16
Space group P4mm (No. 99), 32 atoms in the conventional cell
Cell: a = 8.603 Å, c = 4.226 Å
Y ×1 at 0.0000 0.0000 0.9943; neighbours 6 O at 2.11–2.21 Å
Mg ×2 at 0.5000 0.0000 0.9943; neighbours 6 O at 1.97–2.11 Å
Mg ×4 at 0.2662 0.0000 0.4944; neighbours 6 O at 2.01–2.29 Å
Mg ×4 at 0.2529 0.5000 0.4932; neighbours 6 O at 2.12–2.26 Å
Mg ×4 at 0.2629 0.2629 0.9950; neighbours 6 O at 2.06–2.26 Å
B ×1 at 0.5000 0.5000 0.9944; neighbours 1 O at 1.34 Å
O ×4 at 0.0000 0.2564 0.9944; neighbours 5 Mg at 2.10–2.26 Å, 1 Y at 2.21 Å
O ×4 at 0.5000 0.2288 0.9943; neighbours 5 Mg at 1.97–2.13 Å
O ×4 at 0.2522 0.2522 0.4942; neighbours 6 Mg at 2.11–2.17 Å
O ×1 at 0.0000 0.0000 0.4944; neighbours 2 Y at 2.11 Å, 4 Mg at 2.29 Å
O ×2 at 0.5000 0.0000 0.4941; neighbours 6 Mg at 2.01–2.18 Å
O ×1 at 0.5000 0.5000 0.6782; neighbours 1 B at 1.34 Å, 4 Mg at 2.26 Å
Volume 312.7 Å³ per formula unit, formation energy -2150 kcal/mol
Same arrangement of atoms: Mg14BSbO16, Mg14GaBO16

Sm3NiSi2
Space group Pnma (No. 62), 24 atoms in the conventional cell
Cell: a = 11.516 Å, b = 4.166 Å, c = 11.298 Å
Sm ×4 at 0.0563 0.2500 0.3757; neighbours 1 Ni at 2.87 Å, 5 Si at 3.01–3.21 Å, 11 Sm at 3.73–4.17 Å
Sm ×4 at 0.6193 0.7500 0.5594; neighbours 3 Ni at 2.97–3.01 Å, 5 Si at 2.97–3.06 Å, 9 Sm at 3.49–4.17 Å
Sm ×4 at 0.2856 0.7500 0.1988; neighbours 2 Ni at 2.86 Å, 5 Si at 2.99–3.63 Å, 10 Sm at 3.49–4.17 Å
Si ×4 at 0.8027 0.2500 0.4931; neighbours 1 Ni at 2.46 Å, 8 Sm at 3.01–3.63 Å
Si ×4 at 0.9735 0.2500 0.8144; neighbours 2 Ni at 2.46 Å, 7 Sm at 2.97–3.07 Å
Ni ×4 at 0.1281 0.2500 0.1325; neighbours 3 Si at 2.46 Å, 6 Sm at 2.86–3.01 Å
Volume 135.5 Å³ per formula unit, formation energy -103 kcal/mol

Ba6Nb3HO14
Space group P1 (No. 1), 48 atoms in the conventional cell
Cell: a = 5.999 Å, b = 10.477 Å, c = 12.469 Å, α = 89.57 °, β = 89.40 °, γ = 89.70 °
Ba ×1 at 0.0175 0.5042 0.4955; neighbours 12 O at 2.75–3.33 Å
Ba ×1 at 0.5165 0.0087 0.5085; neighbours 12 O at 2.72–3.47 Å
Ba ×1 at 0.0178 0.8366 0.6482; neighbours 10 O at 2.59–3.34 Å
Ba ×1 at 0.5177 0.3388 0.3514; neighbours 10 O at 2.60–3.38 Å
Ba ×1 at 0.9802 0.5364 0.8329; neighbours 8 O at 2.57–3.58 Å
Ba ×1 at 0.5035 0.0300 0.1722; neighbours 7 O at 2.56–2.93 Å
Ba ×1 at 0.0271 0.8366 0.3314; neighbours 10 O at 2.70–3.42 Å
Ba ×1 at 0.5191 0.3344 0.6756; neighbours 10 O at 2.73–3.32 Å
Ba ×1 at 0.5068 0.9394 0.8415; neighbours 8 O at 2.54–3.42 Å
Ba ×1 at 0.0176 0.4471 0.1591; neighbours 8 O at 2.51–3.31 Å
Ba ×1 at 0.0022 0.1680 0.9002; neighbours 8 O at 2.63–3.15 Å
Ba ×1 at 0.4989 0.6623 0.0994; neighbours 9 O at 2.57–3.26 Å
Nb ×1 at 0.0199 0.1704 0.6336; neighbours 6 O at 1.88–2.17 Å
Nb ×1 at 0.5253 0.6702 0.3664; neighbours 6 O at 1.89–2.15 Å
Nb ×1 at 0.0182 0.1673 0.3972; neighbours 6 O at 1.87–2.17 Å
Nb ×1 at 0.5159 0.6664 0.6027; neighbours 6 O at 1.88–2.18 Å
Nb ×1 at 0.4885 0.3123 0.0005; neighbours 5 O at 1.85–2.39 Å
Nb ×1 at 0.9911 0.8199 0.0088; neighbours 4 O at 1.83–1.86 Å
H ×1 at 0.4922 0.6495 0.8315; neighbours 1 O at 0.96 Å
H ×1 at 0.8311 0.1996 0.1593; neighbours 1 O at 0.97 Å
O ×1 at 0.2413 0.0678 0.3326; neighbours 1 Nb at 1.87 Å, 4 Ba at 2.56–3.31 Å
O ×1 at 0.7620 0.1180 0.3227; neighbours 1 Nb at 1.88 Å, 4 Ba at 2.62–3.34 Å
O ×1 at 0.2574 0.6142 0.6768; neighbours 1 Nb at 1.88 Å, 4 Ba at 2.67–3.32 Å
O ×1 at 0.7350 0.5634 0.6665; neighbours 1 Nb at 1.88 Å, 4 Ba at 2.57–3.34 Å
O ×1 at 0.2556 0.2260 0.5171; neighbours 2 Nb at 2.10–2.17 Å, 4 Ba at 2.76–3.25 Å
O ×1 at 0.8121 0.2581 0.5183; neighbours 2 Nb at 2.12–2.16 Å, 4 Ba at 2.74–3.17 Å
O ×1 at 0.3188 0.7621 0.4832; neighbours 2 Nb at 2.13–2.15 Å, 4 Ba at 2.70–3.26 Å
O ×1 at 0.7613 0.7219 0.4809; neighbours 2 Nb at 2.10–2.18 Å, 4 Ba at 2.72–3.36 Å
O ×1 at 0.2351 0.0651 0.7012; neighbours 1 Nb at 1.89 Å, 5 Ba at 2.73–3.32 Å
O ×1 at 0.7684 0.1101 0.7146; neighbours 1 Nb at 1.91 Å, 5 Ba at 2.79–3.33 Å
O ×1 at 0.2658 0.6187 0.2905; neighbours 1 Nb at 1.91 Å, 5 Ba at 2.74–3.38 Å
O ×1 at 0.7307 0.5623 0.2946; neighbours 1 Nb at 1.89 Å, 5 Ba at 2.69–3.42 Å
O ×1 at 0.0662 0.3199 0.7133; neighbours 1 Nb at 1.88 Å, 5 Ba at 2.76–3.33 Å
O ×1 at 0.5840 0.8187 0.2841; neighbours 1 Nb at 1.89 Å, 5 Ba at 2.65–3.47 Å
O ×1 at 0.9785 0.0241 0.5128; neighbours 2 Nb at 2.09–2.17 Å, 4 Ba at 2.59–3.23 Å
O ×1 at 0.4771 0.5248 0.4866; neighbours 2 Nb at 2.10–2.15 Å, 4 Ba at 2.60–3.25 Å
O ×1 at 0.0684 0.3291 0.3335; neighbours 1 Nb at 1.89 Å, 4 Ba at 2.51–3.31 Å
O ×1 at 0.5700 0.8278 0.6636; neighbours 1 Nb at 1.89 Å, 4 Ba at 2.54–3.32 Å
O ×1 at 0.6906 0.3581 0.8939; neighbours 1 Nb at 1.85 Å, 3 Ba at 2.66–2.93 Å
O ×1 at 0.2190 0.3779 0.9534; neighbours 1 Nb at 1.85 Å, 3 Ba at 2.65–2.92 Å
O ×1 at 0.7155 0.8864 0.0390; neighbours 1 Nb at 1.83 Å, 3 Ba at 2.57–2.82 Å
O ×1 at 0.1954 0.8706 0.1084; neighbours 1 Nb at 1.84 Å, 3 Ba at 2.63–2.97 Å
O ×1 at 0.0616 0.8715 0.8700; neighbours 1 Nb at 1.86 Å, 5 Ba at 2.79–3.58 Å
O ×1 at 0.4772 0.3972 0.1337; neighbours 1 Nb at 1.89 Å, 4 Ba at 2.79–3.31 Å
O ×1 at 0.4086 0.1406 0.9827; neighbours 1 Nb at 1.88 Å, 3 Ba at 2.67–2.81 Å
O ×1 at 0.9777 0.6449 0.0299; neighbours 1 Nb at 1.85 Å, 4 Ba at 2.63–3.26 Å
O ×1 at 0.5497 0.6881 0.8953; neighbours 1 H at 0.96 Å, 3 Ba at 2.57–3.12 Å
O ×1 at 0.8102 0.2220 0.0848; neighbours 1 H at 0.97 Å, 1 Nb at 2.39 Å, 3 Ba at 2.63–2.93 Å
Volume 391.8 Å³ per formula unit, formation energy -1695 kcal/mol

HoSI
Space group Pmmn (No. 59), 6 atoms in the conventional cell, origin choice 2
Cell: a = 4.169 Å, b = 5.284 Å, c = 9.216 Å
Ho ×2 at 0.2500 0.7500 0.8754; neighbours 4 S at 2.69–2.73 Å, 2 I at 3.01 Å
S ×2 at 0.2500 0.2500 0.9327; neighbours 4 Ho at 2.69–2.73 Å
I ×2 at 0.2500 0.2500 0.3601; neighbours 2 Ho at 3.01 Å
Volume 101.5 Å³ per formula unit, formation energy -142 kcal/mol

Na2CoP2O7
Space group P-42_1m (No. 113), 24 atoms in the conventional cell
Cell: a = 7.766 Å, c = 5.014 Å
Na ×4 at 0.3305 0.1695 0.9965; neighbours 8 O at 2.43–2.78 Å
Co ×2 at 0.5000 0.5000 0.5000; neighbours 4 O at 1.95 Å
P ×4 at 0.1382 0.3618 0.5760; neighbours 4 O at 1.49–1.62 Å
O ×2 at 0.5000 0.0000 0.3131; neighbours 2 P at 1.62 Å, 2 Na at 2.45 Å
O ×4 at 0.1400 0.3600 0.2789; neighbours 1 P at 1.49 Å, 3 Na at 2.53–2.78 Å
O ×8 at 0.4208 0.6959 0.2881; neighbours 1 P at 1.53 Å, 1 Co at 1.95 Å, 2 Na at 2.43–2.64 Å
Volume 151.2 Å³ per formula unit, formation energy -655 kcal/mol
Same arrangement of atoms: Ca2MgSi2O7, Eu2MnSi2O7, Ca2BeSi2O7, MgEu2Si2O7

Ba2CaCuV2F14
Space group C2/c (No. 15), 80 atoms in the conventional cell
Cell: a = 13.713 Å, b = 5.339 Å, c = 14.764 Å, β = 91.78 °
Ba ×8 at 0.3108 0.4352 0.8776; neighbours 12 F at 2.65–3.44 Å
Ca ×4 at 0.5000 0.0776 0.2500; neighbours 8 F at 2.25–2.51 Å
V ×8 at 0.3787 0.5214 0.1240; neighbours 6 F at 1.89–1.98 Å
Cu ×4 at 0.0000 0.5000 0.0000; neighbours 4 F at 1.88–1.95 Å
F ×8 at 0.3628 0.7645 0.5452; neighbours 1 V at 1.93 Å, 2 Ba at 2.77–2.82 Å
F ×8 at 0.1227 0.2941 0.2923; neighbours 1 V at 1.91 Å, 1 Ca at 2.33 Å, 2 Ba at 2.96–3.18 Å
F ×8 at 0.0847 0.2108 0.4850; neighbours 1 Cu at 1.95 Å, 1 V at 1.98 Å, 1 Ba at 2.86 Å
F ×8 at 0.1600 0.7974 0.2762; neighbours 1 V at 1.98 Å, 1 Ca at 2.51 Å, 2 Ba at 2.72–2.81 Å
F ×8 at 0.4915 0.4254 0.3450; neighbours 1 V at 1.89 Å, 1 Ca at 2.33 Å, 1 Ba at 2.65 Å
F ×8 at 0.4481 0.9311 0.3834; neighbours 1 Cu at 1.88 Å, 1 Ca at 2.25 Å, 1 Ba at 2.71 Å
F ×8 at 0.2534 0.0875 0.4059; neighbours 1 V at 1.89 Å, 3 Ba at 2.70–3.44 Å
Volume 270.1 Å³ per formula unit, formation energy -1611 kcal/mol